## Relaxed crystal structures (computed, ±1.2 kcal/mol per atom)

VO2F
Space group P2_1/m (No. 11), 16 atoms in the conventional cell
Cell: a = 5.465 Å, b = 5.768 Å, c = 7.280 Å, β = 97.28 °
V ×2; neighbours 3 O at 1.58–1.77 Å, 1 F at 1.74 Å
V ×2; neighbours 3 O at 1.58–1.76 Å, 1 F at 1.75 Å
O ×4; neighbours 2 V at 1.76 Å
O ×2; neighbours 1 V at 1.58 Å
O ×2; neighbours 1 V at 1.58 Å
F ×2; neighbours 1 V at 1.75 Å
F ×2; neighbours 1 V at 1.74 Å
Volume 56.9 Å³ per formula unit, formation energy -224 kcal/mol

---

Tl2SrP4O12
Space group I-4 (No. 82), 38 atoms in the conventional cell
Cell: a = 7.545 Å, c = 10.149 Å
Sr ×2; neighbours 8 O at 2.54–2.65 Å
Tl ×4; neighbours 8 O at 2.86–3.07 Å
P ×8; neighbours 4 O at 1.48–1.61 Å
O ×8; neighbours 2 P at 1.61 Å, 1 Tl at 3.07 Å
O ×8; neighbours 1 P at 1.48 Å, 1 Sr at 2.65 Å, 1 Tl at 2.86 Å
O ×8; neighbours 1 P at 1.49 Å, 1 Sr at 2.54 Å, 2 Tl at 2.94–3.02 Å
Volume 288.9 Å³ per formula unit, formation energy -1069 kcal/mol

---

Na7ZnZr3Si3P3O24
Space group P1 (No. 1), 123 atoms in the conventional cell
Cell: a = 9.026 Å, b = 9.034 Å, c = 22.082 Å, α = 89.10 °, β = 89.93 °, γ = 60.13 °
Na: neighbours 5 to 8 O at 2.26–3.01 Å
Zr: neighbours 6 O at 1.97–2.26 Å
Zn: neighbours 4 to 6 O at 1.94–2.25 Å
Si: neighbours 4 O at 1.58–1.66 Å
P: neighbours 4 O at 1.50–1.56 Å
O: neighbours 0 to 1 P at 1.50–1.56 Å, 0 to 1 Zn at 1.94–2.25 Å, 0 to 4 Na at 2.26–3.01 Å, 0 to 1 Zr at 1.97–2.26 Å, 0 to 1 Si at 1.58–1.66 Å
Volume 520.3 Å³ per formula unit, formation energy -2734 kcal/mol

---

Sr5Sn2P6
Space group Pbam (No. 55), 26 atoms in the conventional cell
Cell: a = 12.123 Å, b = 13.794 Å, c = 4.103 Å
Sr ×4; neighbours 7 P at 3.20–3.27 Å, 7 Sr at 3.63–4.63 Å, 2 Sn at 3.69 Å
Sr ×4; neighbours 6 P at 3.01–3.14 Å, 2 Sn at 3.59 Å, 6 Sr at 3.62–4.55 Å
Sr ×2; neighbours 6 P at 3.10–3.12 Å, 4 Sn at 3.62 Å, 6 Sr at 3.62–4.63 Å
Sn ×4; neighbours 4 P at 2.49–2.59 Å, 6 Sr at 3.59–3.69 Å
P ×4; neighbours 2 Sn at 2.59 Å, 4 Sr at 3.12–3.27 Å
P ×4; neighbours 1 Sn at 2.49 Å, 6 Sr at 3.01–3.26 Å
P ×4; neighbours 1 Sn at 2.52 Å, 6 Sr at 3.10–3.20 Å
Volume 343.1 Å³ per formula unit, formation energy -303 kcal/mol

---

Ag2V4O11
Space group C2/m (No. 12), 34 atoms in the conventional cell
Cell: a = 15.133 Å, b = 3.579 Å, c = 9.424 Å, β = 127.88 °
V ×4; neighbours 6 O at 1.63–2.39 Å
V ×4; neighbours 6 O at 1.61–2.23 Å
Ag ×4; neighbours 5 O at 2.35–2.43 Å
O ×4; neighbours 1 V at 1.63 Å, 2 Ag at 2.43 Å
O ×4; neighbours 2 V at 1.73–2.12 Å, 2 Ag at 2.37 Å
O ×4; neighbours 1 V at 1.61 Å, 1 Ag at 2.35 Å
O ×2; neighbours 2 V at 1.78 Å
O ×4; neighbours 3 V at 1.87–2.10 Å
O ×4; neighbours 4 V at 1.87–2.39 Å
Volume 201.4 Å³ per formula unit, formation energy -781 kcal/mol

---

Li5CoMn2O8
Space group C2 (No. 5), 32 atoms in the conventional cell
Cell: a = 9.948 Å, b = 5.632 Å, c = 4.862 Å, β = 109.34 °
Li ×2; neighbours 6 O at 1.99–2.03 Å
Li ×4; neighbours 6 O at 2.06–2.13 Å
Li ×4; neighbours 6 O at 1.99–2.11 Å
Mn ×2; neighbours 6 O at 1.87–1.92 Å
Mn ×2; neighbours 6 O at 1.84–1.98 Å
Co ×2; neighbours 6 O at 1.90–1.95 Å
O ×4; neighbours 2 Mn at 1.90–1.92 Å, 4 Li at 2.02–2.13 Å
O ×4; neighbours 1 Mn at 1.87 Å, 1 Co at 1.92 Å, 4 Li at 1.99–2.09 Å
O ×4; neighbours 1 Mn at 1.84 Å, 1 Co at 1.90 Å, 4 Li at 1.99–2.13 Å
O ×4; neighbours 2 Mn at 1.91–1.98 Å, 1 Co at 1.95 Å, 3 Li at 2.06–2.11 Å
Volume 128.5 Å³ per formula unit, formation energy -765 kcal/mol